## Crystal structures (computed, from a machine-learned potential, ±5 kJ/mol per atom)

Li2MnP2O8
Space group P-1 (No. 2), 26 atoms in the conventional cell
Cell: a = 4.698 Å, b = 8.031 Å, c = 8.688 Å, α = 63.88 °, β = 75.56 °, γ = 89.92 °
Li ×2 at 0.8979 0.0868 0.6792
Li ×2 at 0.6706 0.4211 0.3993
Mn ×2 at 0.7290 0.2387 0.0306
P ×2 at 0.8651 0.6820 0.7681
P ×2 at 0.6765 0.8031 0.1950
O ×2 at 0.9810 0.1582 0.8768
O ×2 at 0.9276 0.4803 0.8734
O ×2 at 0.9887 0.2559 0.4268
O ×2 at 0.9933 0.1858 0.1754
O ×2 at 0.5282 0.6945 0.8054
O ×2 at 0.4537 0.0129 0.8258
O ×2 at 0.4589 0.2855 0.8989
O ×2 at 0.3907 0.3306 0.6120
Volume 141.4 Å³ per formula unit, formation energy -2957 kJ/mol

---

Ca2Pt7AlP3
Space group I-4m2 (No. 119), 26 atoms in the conventional cell
Cell: a = 3.995 Å, c = 26.722 Å
Ca ×4 at 0.5000 0.5000 0.1656
Al ×2 at 0.5000 0.5000 0.0000
P ×4 at 0.5000 0.5000 0.3780
P ×2 at 0.5000 0.0000 0.2500
Pt ×4 at 0.5000 0.0000 0.4290
Pt ×4 at 0.0000 0.5000 0.4272
Pt ×4 at 0.5000 0.5000 0.2930
Pt ×2 at 0.5000 0.5000 0.5000
Volume 213.3 Å³ per formula unit, formation energy -1099 kJ/mol

---

Cu3Mn2H24O12F12
Space group P-1 (No. 2), 53 atoms in the conventional cell
Cell: a = 7.465 Å, b = 7.469 Å, c = 8.064 Å, α = 88.26 °, β = 89.73 °, γ = 87.15 °
Mn ×1 at 0.0000 0.5000 0.0000
Mn ×1 at 0.5000 0.0000 0.5000
Cu ×1 at 0.0000 0.0000 0.0000
Cu ×1 at 0.0000 0.5000 0.5000
Cu ×1 at 0.5000 0.5000 0.0000
H ×2 at 0.7879 0.9830 0.2457
H ×2 at 0.8930 0.7941 0.2286
H ×2 at 0.7659 0.9736 0.7769
H ×2 at 0.7130 0.8567 0.9344
H ×2 at 0.8776 0.1779 0.5147
H ×2 at 0.0684 0.1658 0.4375
H ×2 at 0.7502 0.5481 0.7021
H ×2 at 0.6690 0.6048 0.5269
H ×2 at 0.4929 0.2556 0.7881
H ×2 at 0.6099 0.1699 0.9315
H ×2 at 0.7171 0.4688 0.2310
H ×2 at 0.6028 0.2956 0.2448
O ×2 at 0.9028 0.9248 0.2154
O ×2 at 0.7615 0.9704 0.9008
O ×2 at 0.9634 0.2477 0.4522
O ×2 at 0.7543 0.5213 0.5843
O ×2 at 0.5096 0.2556 0.9086
O ×2 at 0.5968 0.4239 0.2149
F ×2 at 0.9053 0.2819 0.0313
F ×2 at 0.9006 0.5772 0.2329
F ×2 at 0.7793 0.5876 0.9039
F ×2 at 0.5849 0.0876 0.2956
F ×2 at 0.7626 0.9908 0.5896
F ×2 at 0.5418 0.7712 0.4228
Volume 448.8 Å³ per formula unit, formation energy -7772 kJ/mol

---

K2CeN6O18
Space group P2_1/c (No. 14), 54 atoms in the conventional cell
Cell: a = 8.218 Å, b = 6.644 Å, c = 14.644 Å, β = 122.36 °
K ×4 at 0.1102 0.7792 0.1592
Ce ×2 at 0.5000 0.5000 0.0000
N ×4 at 0.3955 0.2846 0.6128
N ×4 at 0.7211 0.7681 0.1875
N ×4 at 0.8333 0.2552 0.0481
O ×4 at 0.9533 0.3594 0.5543
O ×4 at 0.5427 0.7155 0.6220
O ×4 at 0.7900 0.0832 0.4929
O ×4 at 0.6735 0.7039 0.4880
O ×4 at 0.7983 0.8890 0.6754
O ×4 at 0.6499 0.6032 0.3401
O ×4 at 0.4821 0.6434 0.8391
O ×4 at 0.8162 0.8919 0.2568
O ×4 at 0.7416 0.2760 0.5936
Volume 337.7 Å³ per formula unit, formation energy -2438 kJ/mol

---

MgSiSb2
Space group I-42d (No. 122), 16 atoms in the conventional cell
Cell: a = 6.334 Å, c = 11.752 Å
Mg ×4 at 0.0000 0.5000 0.7500
Si ×4 at 0.5000 0.0000 0.7500
Sb ×8 at 0.2500 0.7203 0.3750
Volume 117.9 Å³ per formula unit, formation energy -36 kJ/mol

---

SrEuHfSnO6
Space group F-43m (No. 216), 40 atoms in the conventional cell
Cell: a = 8.135 Å
Sr ×4 at 0.5000 0.5000 0.0000
Eu ×4 at 0.5000 0.5000 0.5000
Hf ×4 at 0.7500 0.7500 0.2500
Sn ×4 at 0.2500 0.7500 0.2500
O ×24 at 0.5015 0.2500 0.2500
Volume 134.6 Å³ per formula unit, formation energy -3031 kJ/mol

* * *

## Crystal structures (±0.05 eV/atom)

MgLu2SnO6
Space group Fm-3m (No. 225), 40 atoms in the conventional cell
Cell: a = 7.737 Å
Lu ×8 at 0.7500 0.7500 0.7500; neighbours 12 O at 2.74 Å
Mg ×4 at 0.5000 0.0000 0.0000; neighbours 6 O at 1.91 Å
Sn ×4 at 0.5000 0.0000 0.5000; neighbours 6 O at 1.96 Å
O ×24 at 0.7469 0.0000 0.0000; neighbours 1 Mg at 1.91 Å, 1 Sn at 1.96 Å, 4 Lu at 2.74 Å
Volume 115.8 Å³ per formula unit, formation energy -2.679 eV/atom
Same arrangement of atoms: Cs2AgYCl6, Ba2EuRuO6, Cs2NaMoF6, K2NaYI6

Mn3FeO8
Space group P4_132 (No. 213), 48 atoms in the conventional cell
Cell: a = 7.992 Å
Mn ×12 at 0.3732 0.6232 0.6250; neighbours 6 O at 1.90 Å
Fe ×4 at 0.3750 0.3750 0.3750; neighbours 6 O at 1.88 Å
O ×24 at 0.3860 0.6100 0.3877; neighbours 1 Fe at 1.88 Å, 2 Mn at 1.90 Å
O ×8 at 0.3894 0.1106 0.8894; neighbours 3 Mn at 1.90 Å
Volume 127.6 Å³ per formula unit, formation energy -1.600 eV/atom

Li2VO2F
Space group P1 (No. 1), 24 atoms in the conventional cell
Cell: a = 2.925 Å, b = 8.768 Å, c = 8.886 Å, α = 109.90 °, β = 90.06 °, γ = 90.02 °
Li ×1 at 0.9980 0.7439 0.8996; neighbours 3 F at 1.95–2.10 Å, 3 O at 2.07–2.24 Å
Li ×1 at 0.0014 0.2828 0.4156; neighbours 3 O at 1.82–2.31 Å, 3 F at 2.07–2.33 Å
Li ×1 at 0.0023 0.7232 0.5931; neighbours 4 O at 1.82–2.40 Å, 2 F at 2.02–2.04 Å
Li ×1 at 0.9996 0.2538 0.0976; neighbours 3 F at 1.99–2.11 Å, 3 O at 2.07–2.23 Å
Li ×1 at 0.4989 0.4982 0.6307; neighbours 5 O at 1.88–2.41 Å, 1 F at 2.21 Å
Li ×1 at 0.4978 0.9957 0.8421; neighbours 3 F at 1.93–2.02 Å, 3 O at 2.13–2.16 Å
Li ×1 at 0.4986 0.5057 0.3701; neighbours 5 O at 1.86–2.43 Å, 1 F at 2.30 Å
Li ×1 at 0.4981 0.0012 0.1377; neighbours 5 F at 1.90–2.37 Å, 1 O at 2.10 Å
V ×1 at 0.0002 0.7409 0.2428; neighbours 5 O at 1.96–2.01 Å, 1 F at 2.15 Å, 2 V at 2.87 Å
V ×1 at 0.9948 0.2534 0.7538; neighbours 6 O at 1.99–2.07 Å, 1 V at 2.84 Å
V ×1 at 0.5172 0.0008 0.5197; neighbours 4 O at 1.90–1.99 Å, 2 F at 2.13–2.15 Å, 1 V at 2.84 Å
V ×1 at 0.4994 0.4992 0.9984; neighbours 6 O at 1.99–2.07 Å, 2 V at 2.87 Å
O ×1 at 0.9988 0.4943 0.8452; neighbours 3 V at 1.99 Å, 3 Li at 2.07–2.41 Å
O ×1 at 0.9973 0.0030 0.6652; neighbours 3 V at 1.90–2.07 Å, 3 Li at 2.16–2.32 Å
O ×1 at 0.9998 0.5029 0.1519; neighbours 3 V at 1.96–1.99 Å, 3 Li at 2.07–2.43 Å
O ×1 at 0.9985 0.5030 0.4994; neighbours 6 Li at 1.82–1.88 Å
O ×1 at 0.5009 0.7502 0.0915; neighbours 3 V at 2.00–2.07 Å, 3 Li at 2.10–2.24 Å
O ×1 at 0.4990 0.7692 0.4001; neighbours 3 V at 1.95–1.98 Å, 3 Li at 2.23–2.40 Å
O ×1 at 0.5016 0.2528 0.9087; neighbours 3 V at 2.00–2.03 Å, 3 Li at 2.13–2.23 Å
O ×1 at 0.4870 0.2349 0.5918; neighbours 3 V at 1.93–2.03 Å, 3 Li at 2.22–2.31 Å
F ×1 at 0.0129 0.0010 0.3442; neighbours 3 V at 2.13–2.15 Å, 3 Li at 2.32–2.37 Å
F ×1 at 0.9987 0.9985 0.9998; neighbours 6 Li at 1.90–2.11 Å
F ×1 at 0.4981 0.7619 0.7607; neighbours 6 Li at 1.93–2.21 Å
F ×1 at 0.5010 0.2295 0.2401; neighbours 6 Li at 1.90–2.30 Å
Volume 53.6 Å³ per formula unit, formation energy -2.633 eV/atom

Sm4Ni6Al23
Space group C2/m (No. 12), 66 atoms in the conventional cell
Cell: a = 15.882 Å, b = 4.079 Å, c = 18.212 Å, β = 113.02 °
Sm ×4 at 0.2357 0.5000 0.7817; neighbours 13 Al at 3.03–3.37 Å, 4 Ni at 3.26–3.75 Å, 3 Sm at 4.08–4.75 Å
Sm ×4 at 0.9284 0.5000 0.5926; neighbours 13 Al at 3.06–3.34 Å, 3 Ni at 3.27–3.72 Å, 4 Sm at 4.08–4.75 Å
Al ×4 at 0.0315 0.5000 0.7814; neighbours 8 Al at 2.71–2.97 Å, 2 Ni at 2.76 Å, 2 Sm at 3.18–3.24 Å
Al ×4 at 0.9188 0.0000 0.3132; neighbours 6 Al at 2.86–3.01 Å, 4 Sm at 3.12–3.14 Å
Al ×4 at 0.3904 0.0000 0.8383; neighbours 3 Ni at 2.52 Å, 5 Al at 2.69–2.82 Å, 2 Sm at 3.05 Å
Al ×4 at 0.2444 0.5000 0.9539; neighbours 3 Ni at 2.39–2.52 Å, 6 Al at 2.60–2.76 Å, 1 Sm at 3.08 Å
Al ×4 at 0.8774 0.5000 0.4041; neighbours 1 Ni at 2.33 Å, 6 Al at 2.86–3.00 Å, 3 Sm at 3.06–3.20 Å
Al ×4 at 0.4098 0.5000 0.9507; neighbours 3 Ni at 2.40–2.52 Å, 6 Al at 2.65–2.82 Å, 1 Sm at 3.23 Å
Al ×4 at 0.7977 0.0000 0.4793; neighbours 3 Ni at 2.42–2.51 Å, 5 Al at 2.60–3.00 Å, 3 Sm at 3.06–3.31 Å
Al ×4 at 0.0906 0.0000 0.2804; neighbours 2 Ni at 2.39–2.44 Å, 5 Al at 2.73–3.01 Å, 3 Sm at 3.18–3.37 Å
Al ×4 at 0.7251 0.0000 0.3241; neighbours 2 Ni at 2.44 Å, 4 Al at 2.60–2.83 Å, 3 Sm at 3.03–3.34 Å
Al ×4 at 0.1438 0.0000 0.8572; neighbours 2 Ni at 2.46 Å, 5 Al at 2.71–2.86 Å, 2 Sm at 3.12 Å
Al ×4 at 0.0671 0.5000 0.9399; neighbours 3 Ni at 2.37–2.49 Å, 5 Al at 2.69–2.77 Å
Al ×2 at 0.0000 0.0000 0.5000; neighbours 4 Al at 2.89 Å, 4 Sm at 3.13 Å
Ni ×4 at 0.0081 0.0000 0.1355; neighbours 9 Al at 2.40–2.76 Å, 1 Sm at 3.75 Å
Ni ×4 at 0.6899 0.0000 0.0667; neighbours 8 Al at 2.37–2.52 Å, 2 Sm at 3.26 Å
Ni ×4 at 0.7279 0.5000 0.3981; neighbours 7 Al at 2.33–2.51 Å, 4 Sm at 3.27–3.72 Å
Volume 543.0 Å³ per formula unit, formation energy -0.542 eV/atom

LiPd2As
Space group Fm-3m (No. 225), 16 atoms in the conventional cell
Cell: a = 6.030 Å
Li ×4 at 0.5000 0.0000 0.0000; neighbours 8 Pd at 2.61 Å, 6 As at 3.02 Å
As ×4 at 0.0000 0.0000 0.0000; neighbours 8 Pd at 2.61 Å, 6 Li at 3.02 Å
Pd ×8 at 0.7500 0.7500 0.7500; neighbours 4 Li at 2.61 Å, 4 As at 2.61 Å, 6 Pd at 3.02 Å
Volume 54.8 Å³ per formula unit, formation energy -0.542 eV/atom
Same arrangement of atoms: Pd2CuSn, Tm2TcAg, FeRh2Sn, TiCrTc2

Na2CaTaP3O12
Space group Cc (No. 9), 76 atoms in the conventional cell
Cell: a = 14.925 Å, b = 8.666 Å, c = 9.501 Å, β = 121.50 °
Na ×4 at 0.9205 0.1236 0.1124; neighbours 5 O at 2.16–2.50 Å
Na ×4 at 0.2862 0.0009 0.6073; neighbours 6 O at 2.25–2.70 Å
Ca ×4 at 0.3991 0.2549 0.9426; neighbours 6 O at 2.21–2.36 Å
Ta ×4 at 0.0998 0.2589 0.0402; neighbours 6 O at 1.94–2.02 Å
P ×4 at 0.1350 0.9111 0.2406; neighbours 4 O at 1.48–1.60 Å
P ×4 at 0.3558 0.3595 0.2599; neighbours 4 O at 1.48–1.58 Å
P ×4 at 0.0161 0.4633 0.2512; neighbours 4 O at 1.49–1.57 Å
O ×4 at 0.5735 0.2983 0.1076; neighbours 1 P at 1.48 Å, 1 Ca at 2.26 Å
O ×4 at 0.3816 0.3872 0.1308; neighbours 1 P at 1.48 Å, 1 Na at 2.16 Å, 1 Ca at 2.25 Å
O ×4 at 0.4360 0.0669 0.1219; neighbours 1 P at 1.49 Å, 1 Ca at 2.21 Å, 1 Na at 2.25 Å
O ×4 at 0.9436 0.2427 0.9043; neighbours 1 P at 1.58 Å, 1 Ta at 1.99 Å, 1 Na at 2.41 Å
O ×4 at 0.1174 0.1120 0.8918; neighbours 1 P at 1.60 Å, 1 Ta at 2.02 Å, 1 Na at 2.47 Å
O ×4 at 0.0910 0.4398 0.9105; neighbours 1 P at 1.57 Å, 1 Ta at 1.96 Å
O ×4 at 0.3429 0.4981 0.8353; neighbours 1 P at 1.49 Å, 1 Ca at 2.30 Å, 1 Na at 2.50 Å
O ×4 at 0.2521 0.0901 0.8109; neighbours 1 P at 1.51 Å, 1 Ca at 2.36 Å, 2 Na at 2.37–2.70 Å
O ×4 at 0.4603 0.1664 0.7817; neighbours 1 P at 1.51 Å, 1 Ca at 2.28 Å, 2 Na at 2.29–2.66 Å
O ×4 at 0.0948 0.0804 0.1721; neighbours 1 P at 1.59 Å, 1 Ta at 2.02 Å, 1 Na at 2.38 Å
O ×4 at 0.2537 0.2569 0.1833; neighbours 1 P at 1.58 Å, 1 Ta at 1.97 Å, 1 Na at 2.47 Å
O ×4 at 0.0888 0.3909 0.1957; neighbours 1 P at 1.56 Å, 1 Ta at 1.94 Å
Volume 262.0 Å³ per formula unit, formation energy -2.773 eV/atom